## Crystal structure (computed, ±0.03 eV/atom)

MgMn3TeO8
Space group C2/m (No. 12), 26 atoms in the conventional cell
Cell: a = 10.665 Å, b = 5.932 Å, c = 6.245 Å, β = 125.70 °
Mg ×2 at 0.0000 0.0000 0.0000; neighbours 6 O at 2.10–2.16 Å
Mn ×4 at 0.7500 0.7500 0.0000; neighbours 6 O at 1.90–2.18 Å
Mn ×2 at 0.0000 0.5000 0.5000; neighbours 6 O at 2.23 Å
Te ×2 at 0.0000 0.5000 0.0000; neighbours 6 O at 1.91–1.94 Å
O ×4 at 0.2455 0.0000 0.1859; neighbours 3 Mn at 1.90–2.24 Å, 1 Mg at 2.16 Å
O ×8 at 0.0003 0.7289 0.2164; neighbours 1 Te at 1.91 Å, 1 Mg at 2.10 Å, 2 Mn at 2.18–2.23 Å
O ×4 at 0.7768 0.5000 0.8091; neighbours 1 Te at 1.94 Å, 2 Mn at 2.02 Å
Volume 160.4 Å³ per formula unit, formation energy -1.896 eV/atom